Relaxed crystal structures (computed, ±3 kJ/mol per atom)

Bi2S3
Space group Pnma (No. 62), 20 atoms in the conventional cell
Cell: a = 11.278 Å, b = 3.961 Å, c = 11.097 Å
Bi ×4; neighbours 7 S at 2.66–3.40 Å
Bi ×4; neighbours 7 S at 2.58–3.31 Å
S ×4; neighbours 5 Bi at 2.58–3.05 Å
S ×4; neighbours 5 Bi at 2.66–3.31 Å
S ×4; neighbours 4 Bi at 2.68–3.40 Å
Volume 123.9 Å³ per formula unit, formation energy -144 kJ/mol

BiSbS3
Space group Pnma (No. 62), 20 atoms in the conventional cell
Cell: a = 11.186 Å, b = 3.893 Å, c = 11.158 Å
Bi ×4; neighbours 7 S at 2.63–3.41 Å
Sb ×4; neighbours 5 S at 2.46–2.88 Å
S ×4; neighbours 3 Sb at 2.46–2.88 Å, 2 Bi at 3.10 Å
S ×4; neighbours 3 Bi at 2.63–3.00 Å
S ×4; neighbours 2 Sb at 2.65 Å, 2 Bi at 2.69–3.41 Å
Volume 121.5 Å³ per formula unit, formation energy -146 kJ/mol

SmBiS3
Space group Pnma (No. 62), 20 atoms in the conventional cell
Cell: a = 10.927 Å, b = 4.015 Å, c = 10.744 Å
Sm ×4; neighbours 7 S at 2.71–2.93 Å
Bi ×4; neighbours 7 S at 2.63–3.23 Å
S ×4; neighbours 3 Bi at 2.63–3.07 Å, 2 Sm at 2.90 Å
S ×4; neighbours 3 Sm at 2.71–2.77 Å, 2 Bi at 3.23 Å
S ×4; neighbours 2 Bi at 2.71 Å, 2 Sm at 2.90–2.93 Å
Volume 117.8 Å³ per formula unit, formation energy -642 kJ/mol

Bi2Ta3S6
Space group P6_3/mcm (No. 193), 22 atoms in the conventional cell
Cell: a = 5.697 Å, c = 17.402 Å
Ta ×6; neighbours 6 S at 2.46 Å
Bi ×4; neighbours 2 S at 2.81 Å
S ×4; neighbours 3 Ta at 2.46 Å
S ×8; neighbours 3 Ta at 2.46 Å, 1 Bi at 2.81 Å
Volume 244.5 Å³ per formula unit, formation energy -1074 kJ/mol
Same arrangement of atoms: Bi2Nb3S6

Bi2Te2S
Space group R3m (No. 160), 15 atoms in the conventional cell
Cell: a = 4.253 Å, c = 29.142 Å
Bi ×3; neighbours 6 Te at 3.02–3.26 Å
Bi ×3; neighbours 3 S at 2.79 Å, 3 Te at 3.18 Å
Te ×3; neighbours 6 Bi at 3.18–3.26 Å
Te ×3; neighbours 3 Bi at 3.02 Å
S ×3; neighbours 3 Bi at 2.79 Å
Volume 152.1 Å³ per formula unit, formation energy -82 kJ/mol
Same arrangement of atoms: Sb2Te2Se

Bi4Te3S3
Space group R3m (No. 160), 30 atoms in the conventional cell
Cell: a = 4.170 Å, c = 57.992 Å
Bi ×3; neighbours 3 S at 3.00 Å, 3 Te at 3.01 Å
Bi ×3; neighbours 3 S at 2.99 Å, 3 Te at 3.01 Å
Bi ×3; neighbours 6 S at 2.77–2.97 Å
Bi ×3; neighbours 3 S at 2.96 Å, 3 Te at 3.03 Å
Te ×3; neighbours 3 Bi at 3.03 Å
Te ×3; neighbours 3 Bi at 3.01 Å
Te ×3; neighbours 3 Bi at 3.01 Å
S ×3; neighbours 6 Bi at 2.97–2.99 Å
S ×3; neighbours 6 Bi at 2.96–3.00 Å
S ×3; neighbours 3 Bi at 2.77 Å
Volume 291.2 Å³ per formula unit, formation energy -225 kJ/mol
Same arrangement of atoms: Bi4Te3Se3

Tl4Bi2S5
Space group Pnma (No. 62), 44 atoms in the conventional cell
Cell: a = 16.693 Å, b = 4.062 Å, c = 17.317 Å
Tl ×4; neighbours 4 S at 2.92–3.26 Å
Tl ×4; neighbours 4 S at 2.88–3.05 Å
Tl ×4; neighbours 5 S at 2.96–3.08 Å
Tl ×4; neighbours 5 S at 2.86–3.24 Å
Bi ×4; neighbours 6 S at 2.65–3.03 Å
Bi ×4; neighbours 6 S at 2.68–2.97 Å
S ×4; neighbours 2 Tl at 2.92 Å, 4 Bi at 2.97–3.03 Å
S ×4; neighbours 1 Bi at 2.65 Å, 5 Tl at 2.88–3.08 Å
S ×4; neighbours 2 Bi at 2.78 Å, 4 Tl at 2.86–3.26 Å
S ×4; neighbours 3 Bi at 2.68–2.85 Å, 3 Tl at 3.05–3.08 Å
S ×4; neighbours 2 Bi at 2.73 Å, 4 Tl at 2.96–3.24 Å
Volume 293.5 Å³ per formula unit, formation energy -363 kJ/mol

TlBiS2
Space group Pm (No. 6), 4 atoms in the conventional cell
Cell: a = 4.264 Å, b = 4.069 Å, c = 6.368 Å, β = 105.45 °
Tl ×1; neighbours 6 S at 2.99–3.44 Å
Bi ×1; neighbours 5 S at 2.44–3.21 Å
S ×1; neighbours 4 Bi at 2.70–3.21 Å, 2 Tl at 3.18–3.44 Å
S ×1; neighbours 1 Bi at 2.44 Å, 4 Tl at 2.99–3.05 Å
Volume 106.5 Å³ per formula unit, formation energy -105 kJ/mol